Relaxed crystal structures (calculated, from a machine-learned potential, ±3 kJ/mol per atom)

### NaCaFeZrSi2O8F
Space group P2_1/c (No. 14), 60 atoms in the conventional cell
Cell: a = 7.163 Å, b = 9.854 Å, c = 10.764 Å, β = 107.96 °
Na ×4 at 0.8355 0.8857 0.9296
Ca ×4 at 0.0246 0.6165 0.7984
Zr ×4 at 0.5236 0.6011 0.7903
Fe ×4 at 0.6333 0.3743 0.5595
Si ×4 at 0.1703 0.8297 0.6158
Si ×4 at 0.7201 0.8314 0.6209
O ×4 at 0.5906 0.7195 0.9791
O ×4 at 0.6990 0.2503 0.7541
O ×4 at 0.7802 0.4904 0.8779
O ×4 at 0.7143 0.7379 0.7436
O ×4 at 0.6820 0.9870 0.6521
O ×4 at 0.9513 0.8158 0.6312
O ×4 at 0.8318 0.2425 0.5175
O ×4 at 0.5370 0.4869 0.3799
F ×4 at 0.9070 0.5004 0.6161
Volume 180.7 Å³ per formula unit, formation energy -4533 kJ/mol

### CaFe6O4F8
Space group P1 (No. 1), 19 atoms in the conventional cell
Cell: a = 5.714 Å, b = 5.914 Å, c = 8.096 Å, α = 99.00 °, β = 101.56 °, γ = 114.56 °
Ca ×1 at 0.0546 0.2559 0.7757
Fe ×1 at 0.5514 0.6889 0.1649
Fe ×1 at 0.9455 0.3026 0.3032
Fe ×1 at 0.8353 0.6284 0.6031
Fe ×1 at 0.6851 0.4116 0.9347
Fe ×1 at 0.4335 0.0031 0.4938
Fe ×1 at 0.2407 0.9977 0.1087
O ×1 at 0.6662 0.3507 0.7016
O ×1 at 0.5998 0.0215 0.2753
O ×1 at 0.8368 0.7544 0.0558
O ×1 at 0.3851 0.3034 0.0185
F ×1 at 0.2567 0.6146 0.2992
F ×1 at 0.1689 0.9580 0.6512
F ×1 at 0.6715 0.8817 0.6281
F ×1 at 0.8737 0.2330 0.0163
F ×1 at 0.7452 0.5786 0.3422
F ×1 at 0.2617 0.6810 0.9606
F ×1 at 0.0849 0.4558 0.5674
F ×1 at 0.2034 0.1294 0.3497
Volume 234.8 Å³ per formula unit, formation energy -4204 kJ/mol

### CaFe8O14F2
Space group P1 (No. 1), 25 atoms in the conventional cell
Cell: a = 4.522 Å, b = 4.527 Å, c = 13.278 Å, α = 83.80 °, β = 88.22 °, γ = 88.82 °
Ca ×1 at 0.1808 0.8117 0.2397
Fe ×1 at 0.0177 0.9043 0.9579
Fe ×1 at 0.0343 0.9743 0.7431
Fe ×1 at 0.0289 0.0177 0.5156
Fe ×1 at 0.6934 0.2901 0.2699
Fe ×1 at 0.5293 0.4478 0.8586
Fe ×1 at 0.5731 0.6156 0.4258
Fe ×1 at 0.4292 0.4152 0.0707
Fe ×1 at 0.5436 0.5034 0.6488
O ×1 at 0.2246 0.7488 0.8503
O ×1 at 0.2296 0.8355 0.4122
O ×1 at 0.1725 0.7373 0.0737
O ×1 at 0.2345 0.8081 0.6419
O ×1 at 0.7025 0.6126 0.9674
O ×1 at 0.7311 0.6626 0.7566
O ×1 at 0.7381 0.7154 0.5412
O ×1 at 0.6894 0.7168 0.2801
O ×1 at 0.3079 0.2188 0.9635
O ×1 at 0.3460 0.2845 0.7523
O ×1 at 0.3111 0.3048 0.2188
O ×1 at 0.8312 0.1356 0.8549
O ×1 at 0.8397 0.1932 0.6417
O ×1 at 0.7828 0.2361 0.4048
F ×1 at 0.3290 0.3299 0.5280
F ×1 at 0.8054 0.2018 0.1324
Volume 270.0 Å³ per formula unit, formation energy -3861 kJ/mol

---

Median bond lengths in relaxed crystals

| bond | neighbours | average length, median (Å) | average length, middle 80% (Å) | crystals | example |
| --- | --- | --- | --- | --- | --- |
| Ca(II)–F | 6 | 2.24 | 2.22–2.27 | 11 | Cs2CaF4 |
| Ca(II)–F | 7 | 2.30 | 2.28–2.35 | 7 | Ca2NdF7 |
| Ca(II)–F | 8 | 2.35 | 2.32–2.38 | 15 | BaCaAlF7 |